# Reaction energies between solids at 0 K (computed, machine-learned potential)

3 Nb2O5 + CdO ⟶ CdNb6O16   26 ± 40 kJ/mol
2 As2O3 + Sm2O3 ⟶ Sm2As4O9   −185 ± 20 kJ/mol
4 B2O3 + Bi2O3 ⟶ Bi2B8O15   −74 ± 40 kJ/mol
3 Na2Se + MnSe ⟶ Na6MnSe4   −26 ± 30 kJ/mol
2 CsI + CdI2 ⟶ Cs2CdI4   −19 ± 5 kJ/mol
Sb2O5 + 3 Eu2O3 ⟶ 2 Eu3SbO7   −385 ± 40 kJ/mol